Relaxed crystal structures (calculated, from a machine-learned potential, ±0.03 eV per atom)

Sr2ZnS3
Space group Pnma (No. 62), 24 atoms in the conventional cell
Cell: a = 8.415 Å, b = 4.048 Å, c = 16.311 Å
Sr ×4 at 0.7405 0.2500 0.5421; neighbours 7 S at 2.92–3.22 Å
Sr ×4 at 0.9205 0.7500 0.7851; neighbours 7 S at 3.00–3.11 Å
Zn ×4 at 0.6265 0.2500 0.8667; neighbours 4 S at 2.32–2.39 Å
S ×4 at 0.6826 0.2500 0.7257; neighbours 1 Zn at 2.35 Å, 5 Sr at 3.00–3.03 Å
S ×4 at 0.9904 0.7500 0.5983; neighbours 2 Zn at 2.39 Å, 4 Sr at 3.06–3.22 Å
S ×4 at 0.8759 0.2500 0.9279; neighbours 1 Zn at 2.32 Å, 5 Sr at 2.92–3.11 Å
Volume 138.9 Å³ per formula unit, formation energy -11.82 eV per formula unit

TlClO4
Space group F-43m (No. 216), 24 atoms in the conventional cell
Cell: a = 7.507 Å
Tl ×4 at 0.7500 0.2500 0.2500
Cl ×4 at 0.2500 0.2500 0.2500; neighbours 4 O at 1.44 Å
O ×16 at 0.6390 0.6390 0.3610; neighbours 1 Cl at 1.44 Å
Volume 105.8 Å³ per formula unit, formation energy -1.65 eV per formula unit
Same arrangement of atoms: AgClO4

Li2Co2NiO6
Space group P-1 (No. 2), 22 atoms in the conventional cell
Cell: a = 5.596 Å, b = 5.810 Å, c = 6.268 Å, α = 104.94 °, β = 102.06 °, γ = 90.74 °
Li ×1 at 0.0000 0.0000 0.5000; neighbours 6 O at 2.06–2.17 Å
Li ×1 at 0.5000 0.0000 0.5000; neighbours 6 O at 2.04–2.17 Å
Li ×2 at 0.7042 0.6463 0.1449; neighbours 6 O at 1.96–2.40 Å
Co ×2 at 0.1660 0.1674 0.1659; neighbours 6 O at 1.89–1.92 Å
Co ×2 at 0.6668 0.1687 0.1630; neighbours 6 O at 1.88–1.90 Å
Ni ×1 at 0.0000 0.5000 0.5000; neighbours 6 O at 1.87–1.90 Å
Ni ×1 at 0.5000 0.5000 0.5000; neighbours 6 O at 1.88–1.91 Å
O ×2 at 0.2431 0.2751 0.4901; neighbours 2 Ni at 1.90 Å, 1 Co at 1.92 Å, 3 Li at 2.11–2.17 Å
O ×2 at 0.2562 0.7257 0.5198; neighbours 1 Co at 1.88 Å, 2 Ni at 1.89 Å, 2 Li at 2.13–2.17 Å
O ×2 at 0.9073 0.9446 0.1533; neighbours 3 Co at 1.88–1.90 Å, 2 Li at 2.04–2.06 Å
O ×2 at 0.9234 0.3919 0.1842; neighbours 1 Ni at 1.87 Å, 2 Co at 1.88 Å, 1 Li at 1.96 Å
O ×2 at 0.4147 0.9473 0.1570; neighbours 3 Co at 1.89–1.90 Å, 2 Li at 2.04–2.40 Å
O ×2 at 0.4259 0.3926 0.1829; neighbours 1 Ni at 1.88 Å, 2 Co at 1.89–1.91 Å, 2 Li at 1.98–2.22 Å
Volume 96.0 Å³ per formula unit, formation energy -16.49 eV per formula unit